## Reactions of solids, 0 K (computed)

2 SrTe + ZrSe2 → 2 SrSe + ZrTe2   4 ± 20 kJ/mol
Na2Te + BaCl2 → 2 NaCl + BaTe   -45 ± 17 kJ/mol
2 SrCl2 + ZrBr4 → 2 SrBr2 + ZrCl4   -37 ± 8 kJ/mol
2 K2Te + HfBr4 → 4 KBr + HfTe2   -439 ± 30 kJ/mol

---

3 CaCl2 + 2 LuI3 -> 3 CaI2 + 2 LuCl3   0 ± 3 kcal/mol
Sr3N2 + 2 LaF3 -> 3 SrF2 + 2 LaN   -121 ± 10 kcal/mol
3 Li2O + 2 LuI3 -> 6 LiI + Lu2O3   -151 ± 7 kcal/mol
3 MgTe + 2 NdI3 -> 3 MgI2 + Nd2Te3   -29 ± 10 kcal/mol
2 AgBr + SrF2 -> 2 AgF + SrBr2   72 ± 1.2 kcal/mol
3 Li2Se + Ca3N2 -> 2 Li3N + 3 CaSe   -2 ± 11 kcal/mol
Cd3N2 + 2 YBr3 -> 3 CdBr2 + 2 YN   -53 ± 10 kcal/mol
3 CdO + 2 GaBr3 -> 3 CdBr2 + Ga2O3   -119 ± 5 kcal/mol
3 Li2S + 2 LaF3 -> 6 LiF + La2S3   -31 ± 9 kcal/mol
3 MgSe + Lu2O3 -> 3 MgO + Lu2Se3   -8 ± 8 kcal/mol

---

2 RbCl + ZnI2 → 2 RbI + ZnCl2   2 ± 5 kJ/mol
3 MgTe + 2 GaI3 → 3 MgI2 + Ga2Te3   -227 ± 40 kJ/mol

---

3 BeCl2 + Ga2Te3 → 3 BeTe + 2 GaCl3   332 ± 40 kJ/mol
3 Na2Se + 2 K3N → 2 Na3N + 3 K2Se   -225 ± 60 kJ/mol
3 CdTe + 2 ScBr3 → 3 CdBr2 + Sc2Te3   123 ± 40 kJ/mol

---

3 CaF2 + Nd2O3 -> 3 CaO + 2 NdF3   200 ± 20 kJ/mol
ScF3 + LuCl3 -> ScCl3 + LuF3   -28 ± 6 kJ/mol
6 RbBr + Ga2Te3 -> 3 Rb2Te + 2 GaBr3   763 ± 50 kJ/mol
2 Li3N + Nd2Se3 -> 3 Li2Se + 2 NdN   -472 ± 40 kJ/mol
2 SrSe + HfBr4 -> 2 SrBr2 + HfSe2   -237 ± 30 kJ/mol
MgTe + ZnBr2 -> MgBr2 + ZnTe   -101 ± 14 kJ/mol

---

3 CaI2 + 2 LaF3 ⟶ 3 CaF2 + 2 LaI3   17 ± 12 kJ/mol
3 ZnO + 2 LuN ⟶ Zn3N2 + Lu2O3   -110 ± 30 kJ/mol
2 ZnI2 + HfO2 ⟶ 2 ZnO + HfI4   356 ± 14 kJ/mol
3 ZnCl2 + Lu2Te3 ⟶ 3 ZnTe + 2 LuCl3   -237 ± 40 kJ/mol
3 K2Se + 2 LuF3 ⟶ 6 KF + Lu2Se3   47 ± 50 kJ/mol
BeO + BaS ⟶ BeS + BaO   274 ± 9 kJ/mol
2 NaI + CdF2 ⟶ 2 NaF + CdI2   -73 ± 5 kJ/mol
3 BaF2 + 2 AlBr3 ⟶ 3 BaBr2 + 2 AlF3   -636 ± 12 kJ/mol
3 LiI + GaBr3 ⟶ 3 LiBr + GaI3   -69 ± 7 kJ/mol
MgTe + CdI2 ⟶ MgI2 + CdTe   -57 ± 14 kJ/mol